Relaxed crystal structures (calculated, ±0.05 eV/atom)

### CrCo2Ga
Space group Fm-3m (No. 225), 16 atoms in the conventional cell
Cell: a = 5.724 Å
Cr ×4 at 0.0000 0.5000 0.5000; neighbours 8 Co at 2.48 Å, 6 Ga at 2.86 Å
Ga ×4 at 0.5000 0.5000 0.5000; neighbours 8 Co at 2.48 Å, 6 Cr at 2.86 Å
Co ×8 at 0.2500 0.2500 0.2500; neighbours 4 Ga at 2.48 Å, 4 Cr at 2.48 Å, 6 Co at 2.86 Å
Volume 46.9 Å³ per formula unit, formation energy -0.122 eV/atom

### CrMn4Co10Ga5
Space group R-3m (No. 166), 60 atoms in the conventional cell
Cell: a = 4.049 Å, c = 49.582 Å
Mn ×6 at 0.3333 0.6667 0.2667; neighbours 8 Co at 2.48–2.51 Å, 6 Ga at 2.86 Å
Mn ×6 at 0.0000 0.0000 0.2001; neighbours 8 Co at 2.48 Å, 6 Ga at 2.86 Å
Cr ×3 at 0.6667 0.3333 0.3333; neighbours 8 Co at 2.45–2.47 Å, 6 Ga at 2.87 Å
Ga ×6 at 0.6667 0.3333 0.0336; neighbours 8 Co at 2.46–2.49 Å, 3 Mn at 2.86 Å, 3 Cr at 2.87 Å
Ga ×3 at 0.3333 0.6667 0.1667; neighbours 8 Co at 2.48 Å, 6 Mn at 2.86 Å
Ga ×6 at 0.0000 0.0000 0.1000; neighbours 8 Co at 2.48–2.51 Å, 6 Mn at 2.86 Å
Co ×6 at 0.0000 0.0000 0.0494; neighbours 1 Cr at 2.45 Å, 4 Ga at 2.47–2.51 Å, 3 Mn at 2.49 Å, 6 Co at 2.86 Å
Co ×6 at 0.6667 0.3333 0.1834; neighbours 4 Ga at 2.48 Å, 4 Mn at 2.48 Å, 6 Co at 2.86 Å
Co ×6 at 0.3333 0.6667 0.1167; neighbours 4 Ga at 2.48 Å, 4 Mn at 2.48 Å, 6 Co at 2.86 Å
Co ×6 at 0.3333 0.6667 0.3172; neighbours 4 Ga at 2.46–2.49 Å, 3 Cr at 2.47 Å, 1 Mn at 2.51 Å, 6 Co at 2.83–2.86 Å
Co ×6 at 0.0000 0.0000 0.2501; neighbours 4 Ga at 2.46–2.48 Å, 4 Mn at 2.48 Å, 6 Co at 2.87 Å
Volume 234.7 Å³ per formula unit, formation energy -0.248 eV/atom

### Co3Cr12Ga2S24
Space group I-4m2 (No. 119), 82 atoms in the conventional cell
Cell: a = 6.994 Å, c = 29.641 Å
Cr ×8 at 0.2455 0.0000 0.6270; neighbours 6 S at 2.35–2.43 Å
Cr ×8 at 0.7497 0.5000 0.4583; neighbours 6 S at 2.38–2.41 Å
Cr ×8 at 0.2357 0.0000 0.2929; neighbours 6 S at 2.34–2.46 Å
Ga ×4 at 0.5000 0.5000 0.6689; neighbours 4 S at 2.27–2.30 Å
Co ×4 at 0.0000 0.5000 0.5827; neighbours 4 S at 2.28 Å
Co ×2 at 0.0000 0.0000 0.5000; neighbours 4 S at 2.30 Å
S ×8 at 0.7620 0.0000 0.7062; neighbours 3 Cr at 2.34 Å
S ×8 at 0.2669 0.5000 0.5386; neighbours 1 Co at 2.28 Å, 3 Cr at 2.38 Å
S ×8 at 0.7664 0.0000 0.3728; neighbours 1 Co at 2.28 Å, 3 Cr at 2.37 Å
S ×8 at 0.2308 0.5000 0.7115; neighbours 1 Ga at 2.27 Å, 3 Cr at 2.42–2.46 Å
S ×8 at 0.7324 0.0000 0.5451; neighbours 1 Co at 2.30 Å, 3 Cr at 2.39–2.43 Å
S ×8 at 0.2340 0.5000 0.3769; neighbours 1 Ga at 2.30 Å, 3 Cr at 2.41 Å
Volume 725.0 Å³ per formula unit, formation energy -0.877 eV/atom

### CrCoGe
Space group P6_3/mmc (No. 194), 6 atoms in the conventional cell
Cell: a = 4.107 Å, c = 5.103 Å
Cr ×2 at 0.0000 0.0000 0.0000; neighbours 2 Cr at 2.55 Å, 6 Ge at 2.69 Å, 6 Co at 2.69 Å
Co ×2 at 0.6667 0.3333 0.7500; neighbours 5 Ge at 2.37–2.55 Å, 6 Cr at 2.69 Å
Ge ×2 at 0.3333 0.6667 0.7500; neighbours 5 Co at 2.37–2.55 Å, 6 Cr at 2.69 Å
Volume 37.3 Å³ per formula unit, formation energy -0.136 eV/atom

### K2CoCr4H4O16
Space group P-1 (No. 2), 27 atoms in the conventional cell
Cell: a = 6.609 Å, b = 7.714 Å, c = 7.835 Å, α = 88.29 °, β = 80.44 °, γ = 64.83 °
K ×2 at 0.3028 0.2555 0.8179; neighbours 9 O at 2.72–3.18 Å
Cr ×2 at 0.2540 0.7958 0.8411; neighbours 4 O at 1.61–1.78 Å
Cr ×2 at 0.2766 0.5022 0.3344; neighbours 4 O at 1.61–1.78 Å
Co ×1 at 0.0000 0.0000 0.5000; neighbours 6 O at 2.02–2.10 Å
H ×2 at 0.1946 0.0959 0.2229; neighbours 1 O at 0.97 Å
H ×2 at 0.7317 0.8466 0.6175; neighbours 1 O at 0.98 Å
O ×2 at 0.8364 0.2782 0.5855; neighbours 1 Cr at 1.63 Å, 1 Co at 2.02 Å
O ×2 at 0.7212 0.6504 0.5180; neighbours 1 Cr at 1.62 Å, 1 K at 2.72 Å
O ×2 at 0.4359 0.5566 0.7600; neighbours 2 Cr at 1.78 Å, 1 K at 2.81 Å
O ×2 at 0.0187 0.7934 0.9332; neighbours 1 Cr at 1.61 Å, 1 K at 2.78 Å
O ×2 at 0.2117 0.9438 0.6812; neighbours 1 Cr at 1.65 Å, 1 Co at 2.07 Å, 1 K at 2.98 Å
O ×2 at 0.7500 0.9516 0.6697; neighbours 2 H at 0.97 Å, 1 Co at 2.10 Å, 1 K at 2.95 Å
O ×2 at 0.1497 0.4771 0.1855; neighbours 1 Cr at 1.61 Å, 2 K at 2.82–3.18 Å
O ×2 at 0.6253 0.1435 0.0250; neighbours 1 Cr at 1.61 Å, 2 K at 2.72–3.15 Å
Volume 356.1 Å³ per formula unit, formation energy -1.620 eV/atom

### CrCo2In
Space group Fm-3m (No. 225), 16 atoms in the conventional cell
Cell: a = 5.964 Å
Cr ×4 at 0.5000 0.0000 0.5000; neighbours 8 Co at 2.58 Å, 6 In at 2.98 Å
In ×4 at 0.0000 0.5000 0.0000; neighbours 8 Co at 2.58 Å, 6 Cr at 2.98 Å
Co ×8 at 0.2500 0.2500 0.2500; neighbours 4 In at 2.58 Å, 4 Cr at 2.58 Å, 6 Co at 2.98 Å
Volume 53.0 Å³ per formula unit, formation energy 0.134 eV/atom